# Crystal structures (computed, machine-learned potential, ±0.05 eV/atom)

### PbHo2S4
Space group Cmc2_1 (No. 36), 112 atoms in the conventional cell
Cell: a = 7.909 Å, b = 28.473 Å, c = 11.995 Å
Ho ×8; neighbours 6 S at 2.69–2.77 Å
Ho ×4; neighbours 6 S at 2.68–2.73 Å
Ho ×4; neighbours 6 S at 2.70–2.75 Å
Ho ×4; neighbours 6 S at 2.67–2.73 Å
Ho ×4; neighbours 6 S at 2.67–2.72 Å
Ho ×8; neighbours 6 S at 2.69–2.74 Å
Pb ×4; neighbours 7 S at 2.82–3.35 Å
Pb ×4; neighbours 7 S at 2.80–3.40 Å
Pb ×8; neighbours 7 S at 2.91–3.20 Å
S ×4; neighbours 3 Ho at 2.71 Å, 2 Pb at 3.18 Å
S ×8; neighbours 3 Ho at 2.72–2.74 Å, 2 Pb at 2.86–3.40 Å
S ×4; neighbours 3 Ho at 2.71 Å, 2 Pb at 3.20 Å
S ×4; neighbours 3 Ho at 2.71–2.72 Å, 1 Pb at 2.80 Å
S ×8; neighbours 3 Ho at 2.71–2.73 Å, 2 Pb at 3.10–3.20 Å
S ×8; neighbours 3 Ho at 2.69–2.75 Å, 2 Pb at 2.93–3.35 Å
S ×4; neighbours 3 Ho at 2.68 Å, 1 Pb at 2.82 Å
S ×4; neighbours 3 Ho at 2.71 Å, 2 Pb at 3.10 Å
S ×8; neighbours 3 Ho at 2.67–2.69 Å, 1 Pb at 2.91 Å
S ×4; neighbours 3 Ho at 2.70–2.77 Å, 2 Pb at 2.99 Å
S ×4; neighbours 3 Ho at 2.70–2.75 Å, 2 Pb at 3.02 Å
S ×4; neighbours 3 Ho at 2.72–2.73 Å, 2 Pb at 3.10 Å
Volume 168.8 Å³ per formula unit, formation energy -1.855 eV/atom

### Ca8Mn7TiO24
Space group Pm-3m (No. 221), 40 atoms in the conventional cell
Cell: a = 7.476 Å
Ca ×8; neighbours 12 O at 2.62–2.66 Å
Ti ×1; neighbours 6 O at 1.90 Å
Mn ×3; neighbours 6 O at 1.84–1.87 Å
Mn ×3; neighbours 6 O at 1.87 Å
Mn ×1; neighbours 6 O at 1.87 Å
O ×6; neighbours 1 Mn at 1.84 Å, 1 Ti at 1.90 Å, 4 Ca at 2.66 Å
O ×12; neighbours 2 Mn at 1.87 Å, 4 Ca at 2.64 Å
O ×6; neighbours 2 Mn at 1.87 Å, 4 Ca at 2.62 Å
Volume 417.8 Å³ per formula unit, formation energy -2.600 eV/atom
Same arrangement of atoms: La8Al7GaO24, Ca8Mn7CrO24, Sr8CoFe7O24

### YSn3
Space group Amm2 (No. 38), 16 atoms in the conventional cell
Cell: a = 4.354 Å, b = 4.375 Å, c = 21.859 Å
Y ×2; neighbours 12 Sn at 3.09–3.46 Å, 4 Y at 4.35–4.37 Å
Y ×2; neighbours 9 Sn at 3.14–3.27 Å, 4 Y at 4.35–4.37 Å
Sn ×2; neighbours 6 Sn at 3.09–3.45 Å, 4 Y at 3.26–3.35 Å
Sn ×2; neighbours 1 Sn at 2.91 Å, 4 Y at 3.14 Å
Sn ×2; neighbours 7 Sn at 2.91–3.18 Å, 2 Y at 3.29 Å
Sn ×2; neighbours 4 Y at 3.09 Å, 8 Sn at 3.18–3.45 Å
Sn ×2; neighbours 6 Sn at 3.10–3.37 Å, 3 Y at 3.26–3.46 Å
Sn ×2; neighbours 6 Sn at 3.09–3.45 Å, 4 Y at 3.27–3.35 Å
Volume 104.1 Å³ per formula unit, formation energy -0.434 eV/atom

---

# Crystal structures (±1.2 kcal/mol per atom)

### Rb2TeO3
Space group C2/m (No. 12), 24 atoms in the conventional cell
Cell: a = 11.516 Å, b = 6.390 Å, c = 7.429 Å, β = 95.04 °
Rb ×2 at 0.5000 0.5000 0.0000
Rb ×4 at 0.8206 0.5000 0.8624
Rb ×2 at 0.0000 0.0000 0.5000
Te ×4 at 0.8387 0.5000 0.3456
O ×8 at 0.8894 0.7236 0.2153
O ×4 at 0.8185 0.0000 0.7291
Volume 136.1 Å³ per formula unit, formation energy -231 kcal/mol

### LiCeMo2O8
Space group I-4 (No. 82), 24 atoms in the conventional cell
Cell: a = 5.240 Å, c = 11.306 Å
Li ×2 at 0.5000 0.5000 0.5000
Ce ×2 at 0.0000 0.5000 0.2500
Mo ×2 at 0.0000 0.0000 0.5000
Mo ×2 at 0.0000 0.5000 0.7500
O ×8 at 0.2376 0.8486 0.5865
O ×8 at 0.6460 0.2447 0.3350
Volume 155.2 Å³ per formula unit, formation energy -699 kcal/mol

### SnP4O11
Space group Cmce (No. 64), 128 atoms in the conventional cell
Cell: a = 13.114 Å, b = 12.357 Å, c = 11.993 Å
Sn ×8 at 0.5000 0.2184 0.0117
P ×8 at 0.5000 0.0605 0.2691
P ×16 at 0.3360 0.9167 0.3283
P ×8 at 0.2954 0.0000 0.0000
O ×16 at 0.6155 0.1697 0.6089
O ×16 at 0.3473 0.8953 0.0071
O ×16 at 0.4050 0.0215 0.7568
O ×8 at 0.5000 0.0898 0.3870
O ×8 at 0.5000 0.1395 0.1771
O ×8 at 0.2500 0.8688 0.2500
O ×16 at 0.2844 0.9909 0.6040
Volume 242.9 Å³ per formula unit, formation energy -825 kcal/mol

### CeNiSb
Space group P-6m2 (No. 187), 3 atoms in the conventional cell
Cell: a = 4.333 Å, c = 4.135 Å
Ce ×1 at 0.6667 0.3333 0.0000
Ni ×1 at 0.0000 0.0000 0.5000
Sb ×1 at 0.3333 0.6667 0.5000
Volume 67.2 Å³ per formula unit, formation energy -69 kcal/mol